Relaxed crystal structures (calculated, ±0.05 eV per atom)

Cs2Cu2Si8O19
Space group P2_1/m (No. 11), 62 atoms in the conventional cell
Cell: a = 9.891 Å, b = 8.470 Å, c = 11.657 Å, β = 95.07 °
Cs ×2; neighbours 11 O at 3.10–3.82 Å
Cs ×2; neighbours 12 O at 3.10–4.05 Å
Cu ×4; neighbours 4 O at 1.89–1.97 Å
Si ×4; neighbours 4 O at 1.58–1.64 Å
Si ×4; neighbours 4 O at 1.60–1.61 Å
Si ×4; neighbours 4 O at 1.58–1.65 Å
Si ×4; neighbours 4 O at 1.60–1.63 Å
O ×4; neighbours 1 Si at 1.58 Å, 1 Cu at 1.89 Å, 2 Cs at 3.10–3.18 Å
O ×4; neighbours 1 Si at 1.60 Å, 2 Cu at 1.96 Å
O ×2; neighbours 2 Si at 1.62 Å, 1 Cs at 3.29 Å
O ×4; neighbours 2 Si at 1.61–1.63 Å, 1 Cs at 3.46 Å
O ×4; neighbours 2 Si at 1.60–1.63 Å, 1 Cs at 3.27 Å
O ×4; neighbours 2 Si at 1.63–1.65 Å, 2 Cs at 3.13–3.28 Å
O ×4; neighbours 2 Si at 1.63–1.64 Å, 1 Cs at 3.10 Å
O ×2; neighbours 2 Si at 1.61 Å, 1 Cs at 3.78 Å
O ×4; neighbours 1 Si at 1.58 Å, 1 Cu at 1.90 Å, 2 Cs at 3.31–3.82 Å
O ×2; neighbours 2 Si at 1.61 Å, 1 Cs at 3.23 Å
O ×2; neighbours 2 Si at 1.63 Å, 2 Cs at 3.73–4.05 Å
O ×2; neighbours 2 Si at 1.60 Å
Volume 486.4 Å³ per formula unit, formation energy -87.11 eV per formula unit

Mg3Si2
Space group P-1 (No. 2), 10 atoms in the conventional cell
Cell: a = 4.426 Å, b = 5.377 Å, c = 8.899 Å, α = 99.75 °, β = 91.91 °, γ = 104.33 °
Mg ×2; neighbours 3 Si at 2.76–2.86 Å, 7 Mg at 2.99–3.45 Å
Mg ×2; neighbours 4 Si at 2.64–2.91 Å, 5 Mg at 3.12–3.45 Å
Mg ×2; neighbours 5 Si at 2.72–2.79 Å, 5 Mg at 2.99–3.18 Å
Si ×2; neighbours 2 Si at 2.40–2.46 Å, 5 Mg at 2.64–2.91 Å
Si ×2; neighbours 1 Si at 2.46 Å, 7 Mg at 2.75–2.86 Å
Volume 100.8 Å³ per formula unit, formation energy 0.28 eV per formula unit

Ho6Ti4Al43
Space group P6_3/mcm (No. 193), 106 atoms in the conventional cell
Cell: a = 10.991 Å, c = 17.706 Å
Ho ×12; neighbours 15 Al at 3.05–3.48 Å, 1 Ho at 3.46 Å, 1 Ti at 3.49 Å
Ti ×2; neighbours 12 Al at 2.68–2.84 Å
Ti ×6; neighbours 10 Al at 2.60–2.71 Å, 2 Ho at 3.49 Å
Al ×12; neighbours 1 Ti at 2.67 Å, 7 Al at 2.75–2.83 Å, 2 Ho at 3.07 Å
Al ×12; neighbours 2 Ti at 2.68 Å, 9 Al at 2.73–2.97 Å, 1 Ho at 3.48 Å
Al ×12; neighbours 6 Al at 2.73–2.83 Å, 4 Ho at 3.11–3.39 Å
Al ×6; neighbours 2 Ti at 2.60 Å, 10 Al at 2.79–2.89 Å
Al ×8; neighbours 9 Al at 2.72–2.83 Å, 3 Ho at 3.23 Å
Al ×12; neighbours 9 Al at 2.73–2.98 Å, 1 Ti at 2.84 Å, 2 Ho at 3.25 Å
Al ×24; neighbours 1 Ti at 2.71 Å, 7 Al at 2.72–3.02 Å, 2 Ho at 3.05–3.32 Å
Volume 926.3 Å³ per formula unit, formation energy -19.03 eV per formula unit
Same arrangement of atoms: Lu6Ti4Al43, U6W4Al43, Ho6Mo4Al43, Tm6Mo4Al43

VH8N2O5F
Space group P2_1/c (No. 14), 68 atoms in the conventional cell
Cell: a = 6.059 Å, b = 11.333 Å, c = 7.925 Å, β = 90.76 °
V ×4; neighbours 6 O at 1.61–2.44 Å, 1 F at 1.91 Å
H ×4; neighbours 1 N at 1.02 Å
H ×4; neighbours 1 N at 1.03 Å
H ×4; neighbours 1 N at 1.02 Å
H ×4; neighbours 1 N at 1.04 Å
H ×4; neighbours 1 N at 1.04 Å
H ×4; neighbours 1 N at 1.03 Å
H ×4; neighbours 1 N at 1.02 Å
H ×4; neighbours 1 N at 1.02 Å
N ×4; neighbours 4 H at 1.02 Å
N ×4; neighbours 4 H at 1.02–1.04 Å
O ×4; neighbours 1 O at 1.46 Å, 1 V at 1.87 Å
O ×4; neighbours 1 O at 1.46 Å, 1 V at 1.89 Å
O ×4; neighbours 1 O at 1.46 Å, 1 V at 1.91 Å
O ×4; neighbours 2 V at 1.61–2.44 Å
O ×4; neighbours 1 O at 1.46 Å, 1 V at 1.91 Å
F ×4; neighbours 1 V at 1.91 Å
Volume 136.0 Å³ per formula unit, formation energy -16.06 eV per formula unit

LiCdAs
Space group F-43m (No. 216), 12 atoms in the conventional cell
Cell: a = 6.228 Å
Li ×4; neighbours 4 As at 2.70 Å, 6 Cd at 3.11 Å
Cd ×4; neighbours 4 As at 2.70 Å, 6 Li at 3.11 Å
As ×4; neighbours 4 Li at 2.70 Å, 4 Cd at 2.70 Å
Volume 60.4 Å³ per formula unit, formation energy -1.68 eV per formula unit
Same arrangement of atoms: MnPtSb, ZrPtGe, TaRuBi, CaMgSn

FeSbO4
Space group Cmmm (No. 65), 12 atoms in the conventional cell
Cell: a = 6.417 Å, b = 6.653 Å, c = 3.064 Å
Fe ×2; neighbours 6 O at 1.99–2.05 Å
Sb ×2; neighbours 6 O at 1.95–2.00 Å
O ×4; neighbours 1 Sb at 1.95 Å, 2 Fe at 1.99 Å
O ×4; neighbours 2 Sb at 2.00 Å, 1 Fe at 2.05 Å
Volume 65.4 Å³ per formula unit, formation energy -10.17 eV per formula unit

Ca4Hg9
Space group P-43m (No. 215), 52 atoms in the conventional cell
Cell: a = 10.835 Å
Ca ×12; neighbours 11 Hg at 3.09–3.51 Å, 4 Ca at 4.13–4.22 Å
Ca ×4; neighbours 10 Hg at 3.17–3.27 Å, 3 Ca at 4.28 Å
Hg ×4; neighbours 6 Ca at 3.23–3.32 Å, 3 Hg at 3.26 Å
Hg ×6; neighbours 3 Hg at 3.03–3.26 Å, 6 Ca at 3.12–3.51 Å
Hg ×12; neighbours 3 Hg at 2.97–3.28 Å, 5 Ca at 3.13–3.26 Å
Hg ×4; neighbours 6 Hg at 3.03–3.19 Å, 3 Ca at 3.22 Å
Hg ×6; neighbours 6 Hg at 2.97–3.28 Å, 4 Ca at 3.40 Å
Hg ×4; neighbours 4 Ca at 3.09–3.27 Å, 3 Hg at 3.13 Å
Volume 318.0 Å³ per formula unit, formation energy -5.96 eV per formula unit

Rb2MoO4
Space group Pnma (No. 62), 28 atoms in the conventional cell
Cell: a = 8.061 Å, b = 6.281 Å, c = 10.995 Å
Rb ×4; neighbours 10 O at 2.73–3.49 Å
Rb ×4; neighbours 9 O at 2.84–3.49 Å
Mo ×4; neighbours 4 O at 1.76 Å
O ×4; neighbours 1 Mo at 1.76 Å, 4 Rb at 2.73–3.49 Å
O ×4; neighbours 1 Mo at 1.77 Å, 5 Rb at 2.93–3.22 Å
O ×8; neighbours 1 Mo at 1.77 Å, 5 Rb at 2.84–3.49 Å
Volume 139.2 Å³ per formula unit, formation energy -15.53 eV per formula unit